# Crystal structures of Rb2TeBr6 (computed, ±6 kJ/mol)

A) I4/m, 299.9 Å³ per formula unit, relative energy 0.0 kJ/mol; a = 7.471 Å, c = 10.748 Å
   Rb (0.000, 0.500, 0.250): 12 Br at 3.58–3.96 Å
   Te (0.000, 0.000, 0.000): 6 Br at 2.68 Å
   Br (0.278, 0.773, 0.000): 1 Te at 2.68 Å, 4 Rb at 3.58–3.96 Å
   Br (0.500, 0.500, 0.250): 1 Te at 2.69 Å, 4 Rb at 3.74 Å
B) Fm-3m, 300.2 Å³ per formula unit, relative energy 0.6 kJ/mol; a = 10.629 Å
   Rb (0.250, 0.750, 0.750): 12 Br at 3.76 Å
   Te (0.500, 0.000, 0.000): 6 Br at 2.68 Å
   Br (0.000, 0.748, 0.500): 1 Te at 2.68 Å, 4 Rb at 3.76 Å

# RbK2TBr6 in Fm-3m (No. 225): T = Al, Ga and Tl (±0.03 eV/atom)

compound: RbK2AlBr6, RbK2GaBr6, RbK2TlBr6
a (Å): 11.190, 11.243, 11.627
formation energy from the elements (eV/atom): -1.644, -1.474, -1.306

# Relaxed crystal structures (±0.03 eV per atom)

Rb3Bi2Br9
Space group P2_1/c (No. 14), 56 atoms in the conventional cell
Cell: a = 18.826 Å, b = 8.119 Å, c = 13.193 Å, β = 91.33 °
Rb ×4 at 0.7611 0.4340 0.4899; neighbours 9 Br at 3.40–4.24 Å
Rb ×4 at 0.9178 0.5801 0.1538; neighbours 8 Br at 3.41–3.71 Å
Rb ×4 at 0.4326 0.4117 0.1902; neighbours 9 Br at 3.39–3.90 Å
Bi ×4 at 0.3427 0.5129 0.8416; neighbours 6 Br at 2.71–3.04 Å
Bi ×4 at 0.8410 0.5029 0.8236; neighbours 6 Br at 2.72–3.00 Å
Br ×4 at 0.2880 0.5304 0.0507; neighbours 2 Bi at 2.97 Å, 2 Rb at 3.39–3.44 Å
Br ×4 at 0.2103 0.6908 0.7745; neighbours 2 Bi at 3.00 Å, 3 Rb at 3.41–3.71 Å
Br ×4 at 0.7465 0.7967 0.1858; neighbours 2 Bi at 2.99–3.04 Å, 3 Rb at 3.40–3.90 Å
Br ×4 at 0.0571 0.4946 0.3190; neighbours 1 Bi at 2.72 Å, 3 Rb at 3.42–4.24 Å
Br ×4 at 0.6043 0.5006 0.3492; neighbours 1 Bi at 2.73 Å, 3 Rb at 3.45–3.88 Å
Br ×4 at 0.1103 0.2843 0.5849; neighbours 1 Bi at 2.73 Å, 3 Rb at 3.49–3.67 Å
Br ×4 at 0.9181 0.1934 0.4541; neighbours 1 Bi at 2.74 Å, 3 Rb at 3.45–3.58 Å
Br ×4 at 0.5905 0.3025 0.6184; neighbours 1 Bi at 2.71 Å, 3 Rb at 3.46–3.82 Å
Br ×4 at 0.4498 0.1814 0.4159; neighbours 1 Bi at 2.72 Å, 3 Rb at 3.43–3.72 Å
Volume 504.0 Å³ per formula unit, formation energy -18.22 eV per formula unit

CaSnS3
Space group P1 (No. 1), 10 atoms in the conventional cell
Cell: a = 5.830 Å, b = 7.022 Å, c = 7.072 Å, α = 95.32 °, β = 114.31 °, γ = 110.08 °
Ca ×1 at 0.9532 0.7112 0.1661; neighbours 7 S at 2.81–3.39 Å
Ca ×1 at 0.0913 0.2990 0.8407; neighbours 7 S at 2.84–3.04 Å
Sn ×1 at 0.5767 0.0148 0.9897; neighbours 6 S at 2.62–3.24 Å
Sn ×1 at 0.4846 0.5069 0.4946; neighbours 6 S at 2.50–2.64 Å
S ×1 at 0.8119 0.8504 0.7806; neighbours 2 Sn at 2.51–2.80 Å, 2 Ca at 2.87–2.90 Å
S ×1 at 0.1149 0.1553 0.2253; neighbours 2 Sn at 2.54–2.62 Å, 2 Ca at 2.86–2.96 Å
S ×1 at 0.1477 0.6098 0.5738; neighbours 1 S at 2.09 Å, 2 Sn at 2.55–3.24 Å, 2 Ca at 2.89–3.04 Å
S ×1 at 0.7725 0.3403 0.4156; neighbours 1 S at 2.09 Å, 2 Sn at 2.55–3.12 Å, 2 Ca at 2.92–3.39 Å
S ×1 at 0.4368 0.6705 0.1887; neighbours 2 Sn at 2.50–2.95 Å, 3 Ca at 2.84–3.00 Å
S ×1 at 0.5932 0.3420 0.8248; neighbours 2 Sn at 2.64–2.66 Å, 3 Ca at 2.81–2.98 Å
Volume 119.2 Å³ per formula unit, formation energy -5.52 eV per formula unit

NiDyO3
Space group P2_1/c (No. 14), 20 atoms in the conventional cell
Cell: a = 5.164 Å, b = 5.520 Å, c = 9.010 Å, β = 124.84 °
Dy ×4 at 0.7298 0.5745 0.2497; neighbours 9 O at 2.23–3.07 Å
Ni ×2 at 0.0000 0.5000 0.0000; neighbours 6 O at 1.88–1.93 Å
Ni ×2 at 0.5000 0.5000 0.5000; neighbours 6 O at 1.98–2.04 Å
O ×4 at 0.2367 0.7048 0.5530; neighbours 2 Ni at 1.93–2.02 Å, 3 Dy at 2.28–2.58 Å
O ×4 at 0.6492 0.8113 0.4501; neighbours 2 Ni at 1.91–2.04 Å, 3 Dy at 2.27–2.56 Å
O ×4 at 0.8593 0.5318 0.7567; neighbours 2 Ni at 1.88–1.98 Å, 3 Dy at 2.23–3.07 Å
Volume 52.7 Å³ per formula unit, formation energy -12.71 eV per formula unit

Mg14BiSnO16
Space group Amm2 (No. 38), 64 atoms in the conventional cell
Cell: a = 8.220 Å, b = 4.111 Å, c = 22.015 Å
Mg ×2 at 0.5000 0.5000 0.0719; neighbours 6 O at 2.06–2.12 Å
Mg ×2 at 0.0000 0.5000 0.0727; neighbours 6 O at 2.05–2.14 Å
Mg ×4 at 0.2581 0.0000 0.2618; neighbours 5 O at 1.97–2.14 Å
Mg ×4 at 0.2504 0.0000 0.0710; neighbours 6 O at 2.05–2.23 Å
Mg ×2 at 0.5000 0.0000 0.9738; neighbours 5 O at 2.06–2.18 Å
Mg ×2 at 0.0000 0.0000 0.9759; neighbours 5 O at 2.05–2.14 Å
Mg ×2 at 0.5000 0.0000 0.1678; neighbours 6 O at 2.05–2.40 Å
Mg ×2 at 0.0000 0.0000 0.1689; neighbours 6 O at 2.06–2.32 Å
Mg ×4 at 0.2503 0.5000 0.9776; neighbours 5 O at 2.05–2.10 Å
Mg ×4 at 0.2511 0.5000 0.1688; neighbours 6 O at 2.05–2.34 Å
Sn ×2 at 0.5000 0.0000 0.8208; neighbours 4 O at 2.17–2.27 Å
Bi ×2 at 0.0000 0.0000 0.8171; neighbours 4 O at 2.26–2.38 Å
O ×2 at 0.5000 0.5000 0.9757; neighbours 5 Mg at 2.05–2.12 Å
O ×2 at 0.0000 0.5000 0.9756; neighbours 5 Mg at 2.06–2.14 Å
O ×2 at 0.5000 0.5000 0.1659; neighbours 5 Mg at 2.05–2.07 Å
O ×2 at 0.0000 0.5000 0.1668; neighbours 5 Mg at 2.06–2.07 Å
O ×4 at 0.2496 0.0000 0.9757; neighbours 5 Mg at 2.05–2.10 Å
O ×4 at 0.2504 0.0000 0.1724; neighbours 6 Mg at 1.97–2.23 Å
O ×2 at 0.5000 0.0000 0.2769; neighbours 3 Mg at 2.02–2.40 Å, 2 Sn at 2.27 Å
O ×2 at 0.0000 0.0000 0.2743; neighbours 3 Mg at 2.14–2.32 Å, 2 Bi at 2.26 Å
O ×2 at 0.5000 0.0000 0.0726; neighbours 6 Mg at 2.05–2.18 Å
O ×2 at 0.0000 0.0000 0.0731; neighbours 6 Mg at 2.06–2.14 Å
O ×4 at 0.2663 0.5000 0.2750; neighbours 3 Mg at 2.08–2.34 Å, 1 Sn at 2.17 Å, 1 Bi at 2.38 Å
O ×4 at 0.2499 0.5000 0.0730; neighbours 6 Mg at 2.05–2.11 Å
Volume 372.0 Å³ per formula unit, formation energy -87.11 eV per formula unit